Crystal structures (calculated, ±0.05 eV per atom)

### Cr2Ti3SbP6O24
Space group P1 (No. 1), 36 atoms in the conventional cell
Cell: a = 8.340 Å, b = 8.464 Å, c = 8.502 Å, α = 118.98 °, β = 90.86 °, γ = 118.40 °
Ti ×1 at 0.8374 0.7176 0.1519
Ti ×1 at 0.6680 0.3053 0.3457
Ti ×1 at 0.3327 0.6836 0.6488
Cr ×1 at 0.9912 0.9994 0.9998
Cr ×1 at 0.4735 0.9994 0.5021
Sb ×1 at 0.1676 0.3067 0.8522
P ×1 at 0.2600 0.1986 0.4194
P ×1 at 0.9341 0.5116 0.7533
P ×1 at 0.4844 0.2067 0.9405
P ×1 at 0.0488 0.4882 0.2502
P ×1 at 0.7605 0.7901 0.5550
P ×1 at 0.5161 0.8041 0.0788
O ×1 at 0.7837 0.6011 0.4890
O ×1 at 0.5905 0.2120 0.0926
O ×1 at 0.0758 0.0288 0.2468
O ×1 at 0.9077 0.3480 0.3110
O ×1 at 0.2842 0.1076 0.5250
O ×1 at 0.4315 0.2823 0.3535
O ×1 at 0.9122 0.6881 0.9079
O ×1 at 0.7408 0.3289 0.5871
O ×1 at 0.6117 0.4208 0.9600
O ×1 at 0.5274 0.9928 0.2614
O ×1 at 0.2890 0.1695 0.9550
O ×1 at 0.9877 0.6044 0.2031
O ×1 at 0.9823 0.4064 0.8303
O ×1 at 0.7133 0.8444 0.0832
O ×1 at 0.4550 0.0144 0.7464
O ×1 at 0.3831 0.6086 0.0849
O ×1 at 0.2455 0.6580 0.4115
O ×1 at 0.0690 0.3162 0.0776
O ×1 at 0.5637 0.7353 0.5789
O ×1 at 0.7945 0.8480 0.4096
O ×1 at 0.0930 0.6278 0.6865
O ×1 at 0.9107 0.9726 0.7530
O ×1 at 0.4301 0.7779 0.9009
O ×1 at 0.2431 0.3948 0.5471
Volume 437.7 Å³ per formula unit, formation energy -92.32 eV per formula unit

### Na30Mg4Ta20Si33S3O144
Space group P1 (No. 1), 234 atoms in the conventional cell
Cell: a = 8.891 Å, b = 15.381 Å, c = 22.093 Å, α = 90.23 °, β = 90.13 °, γ = 90.02 °
Na: neighbours 5 to 8 O at 2.19–3.05 Å
Mg: neighbours 6 O at 1.94–2.43 Å
Ta: neighbours 6 O at 1.83–2.30 Å
Si: neighbours 4 O at 1.56–1.69 Å
S: neighbours 4 O at 1.44–1.51 Å
O: neighbours 0 to 1 S at 1.44–1.51 Å, 0 to 1 Ta at 1.83–2.30 Å, 0 to 3 Na at 2.19–3.05 Å, 0 to 1 Si at 1.56–1.69 Å, 0 to 1 Mg at 1.94–2.43 Å
Volume 3021.5 Å³ per formula unit, formation energy -675.84 eV per formula unit

### Er5Re2C7
Space group Cmmm (No. 65), 28 atoms in the conventional cell
Cell: a = 7.910 Å, b = 14.385 Å, c = 3.355 Å
Er ×2 at 0.0000 0.0000 0.5000
Er ×8 at 0.7049 0.1297 0.0000
Re ×4 at 0.5000 0.2847 0.5000
C ×4 at 0.5000 0.3764 0.0000
C ×2 at 0.5000 0.0000 0.5000
C ×4 at 0.6710 0.0000 0.5000
C ×4 at 0.7500 0.2500 0.5000
Volume 190.9 Å³ per formula unit, formation energy -7.04 eV per formula unit

### Tm2OsCu
Space group Fm-3m (No. 225), 16 atoms in the conventional cell
Cell: a = 6.721 Å
Tm ×8 at 0.7500 0.7500 0.7500
Cu ×4 at 0.5000 0.5000 0.5000
Os ×4 at 0.0000 0.0000 0.0000
Volume 75.9 Å³ per formula unit, formation energy -1.16 eV per formula unit
Same arrangement of atoms: Y2TcPd, HfTiRe2, HfZrTc2, CoRhAl2

### CsFe2Sb2
Space group I4/mmm (No. 139), 10 atoms in the conventional cell
Cell: a = 3.694 Å, c = 18.302 Å
Cs ×2 at 0.0000 0.0000 0.0000
Fe ×4 at 0.5000 0.0000 0.7500
Sb ×4 at 0.0000 0.0000 0.6486
Volume 124.8 Å³ per formula unit, formation energy -0.48 eV per formula unit

### CrMoW2
Space group Fm-3m (No. 225), 16 atoms in the conventional cell
Cell: a = 6.182 Å
Cr ×4 at 0.0000 0.5000 0.0000
Mo ×4 at 0.0000 0.0000 0.0000
W ×8 at 0.7500 0.2500 0.7500
Volume 59.1 Å³ per formula unit, formation energy 0.25 eV per formula unit
Same arrangement of atoms: Lu2OsPd, Er2IrAg, Tm2OsIn, MnPd2Al